Relaxed crystal structures (computed, from a machine-learned potential, ±1.2 kcal/mol per atom)

LaTa2NO5
Space group P1 (No. 1), 36 atoms in the conventional cell
Cell: a = 5.481 Å, b = 7.663 Å, c = 11.109 Å, α = 89.90 °, β = 89.69 °, γ = 89.96 °
La ×1; neighbours 7 O at 2.41–2.65 Å, 1 N at 2.60 Å
La ×1; neighbours 8 O at 2.39–2.58 Å
La ×1; neighbours 7 O at 2.49–2.56 Å, 2 N at 2.56–3.37 Å
La ×1; neighbours 6 O at 2.46–2.60 Å, 2 N at 2.52–2.55 Å
Ta ×1; neighbours 1 N at 1.89 Å, 5 O at 1.96–2.12 Å
Ta ×1; neighbours 5 O at 1.94–2.07 Å, 1 N at 2.01 Å
Ta ×1; neighbours 6 O at 1.89–2.14 Å
Ta ×1; neighbours 6 O at 1.89–2.13 Å
Ta ×1; neighbours 1 N at 1.87 Å, 5 O at 1.93–2.21 Å
Ta ×1; neighbours 2 N at 1.86–2.05 Å, 4 O at 1.98–2.36 Å
Ta ×1; neighbours 4 O at 1.92–2.23 Å, 2 N at 1.96–2.00 Å
Ta ×1; neighbours 1 N at 1.90 Å, 5 O at 1.93–2.18 Å
N ×1; neighbours 2 Ta at 1.89–2.01 Å, 1 La at 2.60 Å
N ×1; neighbours 2 Ta at 1.87–2.05 Å, 2 La at 2.56–3.37 Å
N ×1; neighbours 2 Ta at 1.86–1.96 Å, 1 La at 2.55 Å
N ×1; neighbours 2 Ta at 1.90–2.00 Å, 1 La at 2.52 Å
O ×1; neighbours 2 Ta at 1.97–2.18 Å, 2 La at 2.51–2.53 Å
O ×1; neighbours 2 Ta at 1.94–2.23 Å, 2 La at 2.50 Å
O ×1; neighbours 2 Ta at 1.97–2.12 Å, 1 La at 2.46 Å
O ×1; neighbours 2 Ta at 1.89–2.07 Å, 1 La at 2.62 Å
O ×1; neighbours 2 Ta at 1.89–2.06 Å, 1 La at 2.65 Å
O ×1; neighbours 2 Ta at 1.96–1.98 Å, 1 La at 2.58 Å
O ×1; neighbours 2 Ta at 1.95–2.01 Å, 1 La at 2.57 Å
O ×1; neighbours 2 Ta at 1.97–2.03 Å, 1 La at 2.56 Å
O ×1; neighbours 2 Ta at 1.96–2.00 Å, 1 La at 2.52 Å
O ×1; neighbours 2 Ta at 1.93–2.36 Å, 2 La at 2.49 Å
O ×1; neighbours 2 Ta at 1.96–2.21 Å, 2 La at 2.52 Å
O ×1; neighbours 2 Ta at 2.01–2.14 Å, 2 La at 2.48–2.56 Å
O ×1; neighbours 2 Ta at 2.03–2.13 Å, 2 La at 2.48–2.54 Å
O ×1; neighbours 2 Ta at 1.98–2.13 Å, 1 La at 2.39 Å
O ×1; neighbours 2 Ta at 1.92–2.03 Å, 1 La at 2.51 Å
O ×1; neighbours 2 Ta at 1.93–2.02 Å, 1 La at 2.54 Å
O ×1; neighbours 2 Ta at 1.93–2.01 Å, 1 La at 2.60 Å
O ×1; neighbours 2 Ta at 2.00–2.09 Å, 1 La at 2.41 Å
O ×1; neighbours 2 Ta at 2.07 Å, 2 La at 2.48–2.52 Å
O ×1; neighbours 2 Ta at 2.02–2.12 Å, 2 La at 2.49–2.53 Å
Volume 116.6 Å³ per formula unit, formation energy -623 kcal/mol

LaTa2NO5
Space group P2_1 (No. 4), 36 atoms in the conventional cell
Cell: a = 5.485 Å, b = 11.129 Å, c = 7.642 Å, β = 90.13 °
La ×2; neighbours 8 O at 2.42–2.59 Å
La ×2; neighbours 6 O at 2.49–2.60 Å, 3 N at 2.55–3.43 Å
Ta ×2; neighbours 1 N at 1.85 Å, 5 O at 2.00–2.31 Å
Ta ×2; neighbours 6 O at 1.91–2.11 Å
Ta ×2; neighbours 4 O at 1.93–2.23 Å, 2 N at 1.98 Å
Ta ×2; neighbours 1 N at 1.92 Å, 5 O at 1.94–2.15 Å
N ×2; neighbours 2 Ta at 1.85–1.98 Å, 1 La at 2.55 Å
N ×2; neighbours 2 Ta at 1.92–1.98 Å, 2 La at 2.55–3.43 Å
O ×2; neighbours 2 Ta at 2.00–2.15 Å, 2 La at 2.51 Å
O ×2; neighbours 2 Ta at 1.96–2.23 Å, 2 La at 2.50 Å
O ×2; neighbours 2 Ta at 1.98 Å, 1 La at 2.49 Å
O ×2; neighbours 2 Ta at 1.97–2.03 Å, 1 La at 2.56 Å
O ×2; neighbours 2 Ta at 1.94–2.00 Å, 1 La at 2.59 Å
O ×2; neighbours 2 Ta at 1.93–2.01 Å, 1 La at 2.58 Å
O ×2; neighbours 2 Ta at 1.91–2.07 Å, 1 La at 2.60 Å
O ×2; neighbours 2 Ta at 2.02–2.06 Å, 1 La at 2.42 Å
O ×2; neighbours 2 Ta at 1.95–2.31 Å, 2 La at 2.45–2.52 Å
O ×2; neighbours 2 Ta at 2.06–2.11 Å, 2 La at 2.48–2.54 Å
Volume 116.6 Å³ per formula unit, formation energy -625 kcal/mol

LaTiNO2
Space group Pmma (No. 51), 10 atoms in the conventional cell
Cell: a = 5.585 Å, b = 3.844 Å, c = 5.641 Å
La ×2; neighbours 8 O at 2.56–3.08 Å, 4 N at 2.81 Å
Ti ×2; neighbours 2 N at 1.91 Å, 4 O at 1.94–2.06 Å
N ×2; neighbours 2 Ti at 1.91 Å, 4 La at 2.81 Å
O ×2; neighbours 2 Ti at 2.06 Å, 4 La at 2.72 Å
O ×2; neighbours 2 Ti at 1.94 Å, 4 La at 2.56–3.08 Å
Volume 60.5 Å³ per formula unit, formation energy -335 kcal/mol

La3Ti2N3O4
Space group Immm (No. 71), 24 atoms in the conventional cell
Cell: a = 3.856 Å, b = 3.966 Å, c = 20.624 Å
La ×2; neighbours 8 N at 2.77–2.83 Å, 4 O at 2.90 Å
La ×4; neighbours 7 O at 2.37–2.80 Å, 2 N at 2.56 Å
Ti ×4; neighbours 3 N at 1.92–1.99 Å, 3 O at 1.94–2.27 Å
N ×2; neighbours 2 Ti at 1.92 Å, 4 La at 2.77 Å
N ×4; neighbours 2 Ti at 1.99 Å, 4 La at 2.56–2.83 Å
O ×4; neighbours 2 Ti at 1.94 Å, 4 La at 2.57–2.90 Å
O ×4; neighbours 1 Ti at 2.27 Å, 5 La at 2.37–2.80 Å
Volume 157.7 Å³ per formula unit, formation energy -747 kcal/mol

LaTiNO2
Space group C2 (No. 5), 20 atoms in the conventional cell
Cell: a = 9.544 Å, b = 5.620 Å, c = 5.588 Å, β = 125.72 °
La ×2; neighbours 8 O at 2.40–3.22 Å, 4 N at 2.58–2.98 Å
La ×2; neighbours 8 O at 2.47–3.15 Å, 4 N at 2.58–2.97 Å
Ti ×4; neighbours 2 N at 1.86–2.01 Å, 4 O at 1.98–2.15 Å
N ×4; neighbours 2 Ti at 1.86–2.01 Å, 4 La at 2.58–2.98 Å
O ×2; neighbours 2 Ti at 1.99 Å, 4 La at 2.40–3.22 Å
O ×2; neighbours 2 Ti at 1.98 Å, 4 La at 2.47–3.15 Å
O ×4; neighbours 2 Ti at 2.01–2.15 Å, 4 La at 2.49–3.07 Å
Volume 60.8 Å³ per formula unit, formation energy -338 kcal/mol

LaTiNO2
Space group P2_1 (No. 4), 20 atoms in the conventional cell
Cell: a = 5.518 Å, b = 5.527 Å, c = 7.971 Å, β = 90.43 °
La ×2; neighbours 8 O at 2.50–3.19 Å, 4 N at 2.52–3.00 Å
La ×2; neighbours 8 O at 2.40–3.20 Å, 4 N at 2.63–2.90 Å
Ti ×2; neighbours 3 N at 1.86–2.03 Å, 3 O at 1.99–2.12 Å
Ti ×2; neighbours 1 N at 1.83 Å, 5 O at 1.98–2.11 Å
N ×2; neighbours 2 Ti at 1.86–1.98 Å, 4 La at 2.52–3.00 Å
N ×2; neighbours 2 Ti at 1.83–2.03 Å, 4 La at 2.67–2.86 Å
O ×2; neighbours 2 Ti at 2.00–2.03 Å, 4 La at 2.50–3.20 Å
O ×2; neighbours 2 Ti at 1.99–2.12 Å, 4 La at 2.40–3.13 Å
O ×2; neighbours 2 Ti at 1.98–2.01 Å, 4 La at 2.51–3.19 Å
O ×2; neighbours 2 Ti at 2.03–2.11 Å, 4 La at 2.53–3.01 Å
Volume 60.8 Å³ per formula unit, formation energy -339 kcal/mol

LaOsN3
Space group Pmma (No. 51), 10 atoms in the conventional cell
Cell: a = 5.721 Å, b = 3.564 Å, c = 6.677 Å
La ×2; neighbours 12 N at 2.63–3.41 Å
Os ×2; neighbours 4 N at 1.93–1.98 Å
N ×4; neighbours 1 N at 1.29 Å, 1 Os at 1.98 Å, 4 La at 2.63–3.41 Å
N ×2; neighbours 2 Os at 1.93 Å, 4 La at 2.70 Å
Volume 68.1 Å³ per formula unit, formation energy -30 kcal/mol

LaOsN3
Space group P2_1/m (No. 11), 10 atoms in the conventional cell
Cell: a = 3.830 Å, b = 4.688 Å, c = 7.309 Å, β = 97.77 °
La ×2; neighbours 12 N at 2.47–3.25 Å
Os ×2; neighbours 3 N at 1.91–2.01 Å
N ×2; neighbours 1 N at 1.23 Å, 1 Os at 2.01 Å, 5 La at 2.71–3.25 Å
N ×2; neighbours 2 Os at 1.91 Å, 3 La at 2.73–2.76 Å
N ×2; neighbours 1 N at 1.23 Å, 4 La at 2.47–2.77 Å
Volume 65.0 Å³ per formula unit, formation energy -30 kcal/mol


Mixtures of solids and their lowest-energy products at 0 K

LaN + Mg3N2: no products of lower energy found
CoF3 + LaF3: no products of lower energy found
TbBr3 + Hg: no products of lower energy found
TbN + CeN: no products of lower energy found
SiF4 + 2 Mg -> Si + 2 MgF2   -6.22 ± 0.14 eV
Rh2O3 + CdO -> CdRh2O4   -0.46 ± 0.12 eV


Solid-state reactions, energies at 0 K

2 LaN + Nd2Se3 ⟶ La2Se3 + 2 NdN   -1.16 ± 0.3 eV
2 Na3N + 3 BeBr2 ⟶ 6 NaBr + Be3N2   -18.93 ± 0.6 eV
RbI + CsF ⟶ RbF + CsI   -0.18 ± 0.03 eV
2 BeI2 + HfSe2 ⟶ 2 BeSe + HfI4   -0.40 ± 0.3 eV
2 Lu2Te3 + 3 HfI4 ⟶ 4 LuI3 + 3 HfTe2   -0.83 ± 0.8 eV
MgTe + BaBr2 ⟶ MgBr2 + BaTe   0.39 ± 0.15 eV
3 MgS + Cd3N2 ⟶ Mg3N2 + 3 CdS   -1.23 ± 0.4 eV
Cs2O + CaSe ⟶ Cs2Se + CaO   -2.32 ± 0.15 eV


Mixtures of solids and their lowest-energy products at 0 K

LaN + Hf3N4: no products of lower energy found
3 Sm2Se3 + Cd = CdSe + 2 Sm3Se4   -0.42 ± 0.6 eV


Solid-state reactions, energies at 0 K

LaN + NdCl3 ⟶ LaCl3 + NdN   -0.73 ± 0.2 eV
2 NdBr3 + Gd2Te3 ⟶ Nd2Te3 + 2 GdBr3   0.22 ± 0.4 eV


NaMg6LaO8 polymorphs (±7 meV/atom)

A) P4mm, 181.4 Å³ per formula unit, relative energy 0 meV/atom
   Na: 5 O at 2.13–2.21 Å
   La: 6 O at 2.26–2.99 Å
   Mg: 5 to 6 O at 1.97–2.43 Å
   O: 1 to 6 Mg at 1.97–2.43 Å, 0 to 2 La at 2.26–2.99 Å, 0 to 2 Na at 2.13–2.21 Å

B) P4/mmm, 179.1 Å³ per formula unit, relative energy 124 meV/atom
   Na: 6 O at 2.17–2.23 Å
   La: 6 O at 2.23–2.32 Å
   Mg: 6 O at 1.98–2.51 Å
   O: 0 to 2 Na at 2.17–2.23 Å, 4 to 6 Mg at 1.98–2.51 Å, 0 to 2 La at 2.23–2.32 Å


Relaxed crystal structures (±0.03 eV/atom)

Na10La7TaP12O48
Space group P1 (No. 1), 234 atoms in the conventional cell
Cell: a = 9.055 Å, b = 15.854 Å, c = 22.566 Å, α = 90.20 °, β = 90.04 °, γ = 90.42 °
Na: neighbours 5 to 8 O at 2.19–3.01 Å
La: neighbours 7 to 9 O at 2.33–3.39 Å
Ta: neighbours 6 O at 1.89–2.07 Å
P: neighbours 4 O at 1.50–1.60 Å
O: neighbours 1 P at 1.50–1.60 Å, 0 to 1 Ta at 1.89–2.07 Å, 0 to 3 Na at 2.19–3.01 Å, 0 to 2 La at 2.33–3.39 Å
Volume 1079.8 Å³ per formula unit, formation energy -2.972 eV/atom

Na3LaYP3O12
Space group P1 (No. 1), 120 atoms in the conventional cell
Cell: a = 9.203 Å, b = 9.242 Å, c = 22.339 Å, α = 89.93 °, β = 89.35 °, γ = 60.31 °
Na: neighbours 5 to 8 O at 2.19–3.05 Å
La: neighbours 7 to 9 O at 2.33–3.40 Å
Y: neighbours 6 to 7 O at 2.16–2.59 Å
P: neighbours 4 O at 1.51–1.57 Å
O: neighbours 1 P at 1.51–1.57 Å, 0 to 3 Na at 2.19–3.05 Å, 0 to 2 La at 2.33–3.40 Å, 0 to 2 Y at 2.16–2.59 Å
Volume 275.1 Å³ per formula unit, formation energy -3.016 eV/atom

Na4ZnLaP3O12
Space group R3c (No. 161), 126 atoms in the conventional cell
Cell: a = 9.357 Å, c = 20.586 Å
Na ×18 at 0.6383 0.0227 0.2482
Na ×6 at 0.3333 0.6667 0.1738
La ×6 at 0.3333 0.6667 0.3436
Zn ×6 at 0.3333 0.6667 0.0202
P ×18 at 0.3186 0.0080 0.2488
O ×18 at 0.5289 0.6841 0.9628
O ×18 at 0.0808 0.6648 0.3472
O ×18 at 0.3458 0.5001 0.0890
O ×18 at 0.3375 0.8559 0.2583
Volume 260.2 Å³ per formula unit, formation energy -2.658 eV/atom
Same arrangement of atoms: Na4MgLaP3O12


NaMg6La polymorphs (±7 meV/atom)

A) Amm2, 211.8 Å³ per formula unit, energy above the lowest 23 meV/atom; a = 5.235 Å, b = 6.604 Å, c = 12.253 Å
   Na (0.000, 0.500, 0.149): 10 Mg at 3.23–3.74 Å, 2 La at 3.34 Å
   La (0.500, 0.500, 0.318): 10 Mg at 3.33–3.49 Å, 2 Na at 3.34 Å
   Mg (0.500, 0.761, 0.071): 7 Mg at 3.15–3.45 Å, 2 Na at 3.28 Å, 2 La at 3.47–3.49 Å
   Mg (0.500, 0.000, 0.352): 8 Mg at 3.19–3.28 Å, 2 La at 3.33 Å
   Mg (0.000, 0.256, 0.424): 7 Mg at 3.18–3.38 Å, 2 Na at 3.23–3.74 Å, 2 La at 3.34 Å
   Mg (0.000, 0.000, 0.190): 8 Mg at 3.28–3.39 Å, 2 Na at 3.34 Å

B) Amm2, 215.1 Å³ per formula unit, energy above the lowest 0 meV/atom; a = 5.121 Å, b = 7.896 Å, c = 10.641 Å
   Na (0.500, 0.500, 0.814): 10 Mg at 3.21–3.43 Å, 3 La at 4.02–4.55 Å
   La (0.500, 0.500, 0.386): 12 Mg at 3.30–3.54 Å, 3 Na at 4.02–4.55 Å, 2 La at 5.12 Å
   Mg (0.500, 0.303, 0.101): 7 Mg at 3.10–3.51 Å, 2 Na at 3.30–3.43 Å, 2 La at 3.30–3.42 Å
   Mg (0.000, 0.288, 0.905): 7 Mg at 3.19–3.51 Å, 2 Na at 3.21 Å, 2 La at 3.43 Å
   Mg (0.000, 0.500, 0.176): 8 Mg at 3.10–3.34 Å, 2 La at 3.40 Å
   Mg (0.000, 0.500, 0.615): 8 Mg at 3.19–3.51 Å, 2 Na at 3.32 Å, 2 La at 3.54 Å


Relaxed crystal structures (±0.7 kcal/mol per atom)

### NaLaS2
Space group P4/mmm (No. 123), 4 atoms in the conventional cell
Cell: a = 4.165 Å, c = 5.633 Å
Na ×1; neighbours 6 S at 2.82–2.95 Å
La ×1; neighbours 6 S at 2.82–2.95 Å
S ×1; neighbours 2 Na at 2.82 Å, 4 La at 2.95 Å
S ×1; neighbours 2 La at 2.82 Å, 4 Na at 2.95 Å
Volume 97.7 Å³ per formula unit, formation energy -187 kcal/mol
Same arrangement of atoms: LaGdN2, AgErS2, ZrTiN2, LiGdSe2

### Fe2OF3
Space group Pnma (No. 62), 24 atoms in the conventional cell
Cell: a = 10.195 Å, b = 6.001 Å, c = 4.763 Å
Fe ×4; neighbours 2 O at 1.88 Å, 4 F at 2.00–2.09 Å
Fe ×4; neighbours 1 O at 1.97 Å, 5 F at 2.02–2.19 Å
O ×4; neighbours 3 Fe at 1.88–1.97 Å
F ×4; neighbours 3 Fe at 2.02–2.09 Å
F ×8; neighbours 3 Fe at 2.00–2.19 Å
Volume 72.9 Å³ per formula unit, formation energy -302 kcal/mol

### Ba3Ir2N12O24
Space group P1 (No. 1), 41 atoms in the conventional cell
Cell: a = 7.934 Å, b = 9.185 Å, c = 9.756 Å, α = 93.22 °, β = 90.89 °, γ = 95.63 °
Ba ×1; neighbours 9 O at 2.64–3.18 Å
Ba ×1; neighbours 10 O at 2.61–3.61 Å
Ba ×1; neighbours 8 O at 2.70–2.79 Å, 2 N at 2.89–3.03 Å
Ir ×1; neighbours 4 N at 1.71–2.10 Å
Ir ×1; neighbours 4 N at 1.69–2.18 Å, 1 O at 2.11 Å
N ×1; neighbours 1 O at 1.11 Å
N ×1; neighbours 1 Ir at 1.69 Å, 1 Ba at 3.03 Å
N ×1; neighbours 1 O at 1.16 Å, 1 Ir at 2.18 Å
N ×1; neighbours 1 O at 1.18 Å, 1 Ir at 1.84 Å
N ×1; neighbours 2 O at 1.23 Å
N ×1; neighbours 1 O at 1.15 Å
N ×1; neighbours 1 Ir at 1.71 Å, 1 Ba at 2.89 Å
N ×1; neighbours 2 O at 1.27–1.32 Å
N ×1; neighbours 1 O at 1.35 Å, 1 Ir at 1.94 Å
N ×1; neighbours 2 O at 1.23 Å, 1 Ir at 2.10 Å
N ×1; neighbours 1 O at 1.17 Å, 1 Ir at 2.12 Å
N ×1; neighbours 1 O at 1.18 Å, 1 Ir at 2.03 Å
O ×1; neighbours 1 N at 1.11 Å
O ×1; neighbours 1 O at 1.27 Å, 1 Ba at 2.83 Å
O ×1; neighbours 1 N at 1.24 Å, 1 Ba at 2.82 Å
O ×1; neighbours 1 O at 1.34 Å, 2 Ba at 2.64–2.71 Å
O ×1; neighbours 1 N at 1.15 Å
O ×1; neighbours 1 O at 1.34 Å, 2 Ba at 2.68–2.75 Å
O ×1; neighbours 2 N at 1.32–1.35 Å
O ×1; neighbours 1 O at 1.27 Å, 1 Ba at 3.05 Å
O ×1; neighbours 1 O at 1.34 Å, 2 Ba at 2.73–2.79 Å
O ×1; neighbours 1 N at 1.23 Å, 1 Ba at 2.77 Å
O ×1; neighbours 1 O at 1.21 Å
O ×1; neighbours 1 N at 1.23 Å, 1 Ba at 2.86 Å
O ×1; neighbours 1 O at 1.34 Å, 2 Ba at 2.66–2.77 Å
O ×1; neighbours 1 N at 1.16 Å, 1 Ba at 3.18 Å
O ×1; neighbours 1 O at 1.34 Å, 2 Ba at 2.66–2.72 Å
O ×1; neighbours 1 N at 1.18 Å, 1 Ba at 3.00 Å
O ×1; neighbours 1 N at 1.27 Å, 1 Ir at 2.11 Å, 1 Ba at 3.00 Å
O ×1; neighbours 1 O at 1.34 Å, 2 Ba at 2.67–2.72 Å
O ×1; neighbours 1 O at 1.34 Å, 2 Ba at 2.61–2.70 Å
O ×1; neighbours 1 N at 1.23 Å, 1 Ba at 2.75 Å
O ×1; neighbours 1 N at 1.17 Å
O ×1; neighbours 1 O at 1.34 Å, 2 Ba at 2.67–2.73 Å
O ×1; neighbours 1 O at 1.21 Å, 1 Ba at 3.44 Å
O ×1; neighbours 1 N at 1.18 Å, 1 Ba at 3.61 Å
Volume 706.2 Å³ per formula unit, formation energy -127 kcal/mol


NaMg14LaO16 polymorphs (±5 kcal/mol)

A) P4/mmm, 323.1 Å³ per formula unit, energy above the lowest 0.0 kcal/mol; a = 8.616 Å, c = 4.353 Å
   Na: 6 O at 2.18–2.25 Å
   La: 6 O at 2.18–2.31 Å
   Mg: 6 O at 1.98–2.33 Å
   O: 4 to 6 Mg at 1.98–2.33 Å, 0 to 2 La at 2.18–2.31 Å, 0 to 2 Na at 2.18–2.25 Å

B) Pmmm, 324.0 Å³ per formula unit, energy above the lowest 8.5 kcal/mol; a = 4.345 Å, b = 8.579 Å, c = 8.693 Å
   Na: 6 O at 2.09–2.29 Å
   La: 6 O at 2.17–2.33 Å
   Mg: 6 O at 1.96–2.38 Å
   O: 4 to 6 Mg at 1.96–2.38 Å, 0 to 2 La at 2.17–2.33 Å, 0 to 2 Na at 2.09–2.29 Å